## Mixtures of solids and their lowest-energy products at 0 K (calculated)

2 CdS + P2S5 -> S + 2 CdPS3
Formation energies (eV): CdS −1.60; P2S5 −1.40; S 0.00; CdPS3 −2.72.
ΔE = 1×(0.00) + 2×(−2.72) − 2×(−1.60) − 1×(−1.40) = −0.84 ± 0.4 eV

CoF3 + NdF3: no products of lower energy found

WSe2 + CaSe: no products of lower energy found

Ir2S3 + Ag: no products of lower energy found